## Crystal structure (calculated, ±0.7 kcal/mol per atom)

### Nd3TlTe6
Space group P1 (No. 1), 10 atoms in the conventional cell
Cell: a = 5.856 Å, b = 8.236 Å, c = 8.543 Å, α = 108.81 °, β = 109.06 °, γ = 98.45 °
Nd ×1 at 0.5099 0.4934 0.9973; neighbours 7 Te at 3.11–3.39 Å, 4 Nd at 4.22–4.75 Å
Nd ×1 at 0.8390 0.0682 0.7275; neighbours 6 Te at 3.07–3.25 Å, 1 Tl at 3.63 Å, 4 Nd at 4.15–4.58 Å
Nd ×1 at 0.8269 0.0727 0.2121; neighbours 7 Te at 3.11–3.76 Å, 4 Nd at 4.15–4.75 Å
Tl ×1 at 0.3220 0.6614 0.5163; neighbours 4 Te at 3.17–3.37 Å, 1 Nd at 3.63 Å
Te ×1 at 0.8404 0.7641 0.8925; neighbours 1 Te at 2.90 Å, 3 Nd at 3.11–3.27 Å, 1 Tl at 3.37 Å
Te ×1 at 0.0545 0.3766 0.1099; neighbours 4 Nd at 3.12–3.39 Å, 1 Tl at 3.18 Å
Te ×1 at 0.3268 0.8417 0.1786; neighbours 2 Te at 2.90–3.10 Å, 3 Nd at 3.12–3.76 Å
Te ×1 at 0.8274 0.7816 0.3877; neighbours 3 Nd at 3.07–3.21 Å, 1 Te at 3.10 Å, 1 Tl at 3.17 Å
Te ×1 at 0.0469 0.3594 0.6101; neighbours 3 Nd at 3.12–3.23 Å, 1 Tl at 3.22 Å
Te ×1 at 0.4062 0.0809 0.8680; neighbours 4 Nd at 3.11–3.19 Å
Volume 353.7 Å³ per formula unit, formation energy −272 kcal/mol


## RNdTl2 (Fm-3m), R = Pr, Sm, Dy, Ho, Er and Lu (±0.05 eV per atom)

| compound | a (Å) | volume per formula unit (Å³) | R–Tl distance (Å) | formation energy from the elements (eV per formula unit) |
| --- | --- | --- | --- | --- |
| PrNdTl2 | 7.684 | 113.4 | 3.33 | -2.32 |
| SmNdTl2 | 7.648 | 111.8 | 3.31 | -2.29 |
| DyNdTl2 | 7.580 | 108.9 | 3.28 | -2.20 |
| HoNdTl2 | 7.572 | 108.5 | 3.28 | -2.17 |
| ErNdTl2 | 7.561 | 108.1 | 3.27 | -2.13 |
| LuNdTl2 | 7.521 | 106.4 | 3.26 | -2.04 |


## Crystal structures

NdTl
Space group Pm-3m (No. 221), 2 atoms in the conventional cell
Cell: a = 3.834 Å
Nd ×1 at 0.0000 0.0000 0.0000; neighbours 8 Tl at 3.32 Å, 6 Nd at 3.83 Å
Tl ×1 at 0.5000 0.5000 0.5000; neighbours 8 Nd at 3.32 Å
Volume 56.4 Å³ per formula unit, formation energy -1.16 eV per formula unit

CaCu3MnRu3O12
Space group R-3 (No. 148), 60 atoms in the conventional cell
Cell: a = 10.376 Å, c = 6.364 Å
Ca ×3 at 0.0000 0.0000 0.0000; neighbours 12 O at 2.58–2.60 Å
Mn ×3 at 0.3333 0.6667 0.1667; neighbours 6 O at 1.92 Å
Cu ×9 at 0.5000 0.5000 0.0000; neighbours 4 O at 1.92 Å
Ru ×9 at 0.8333 0.6667 0.1667; neighbours 6 O at 1.96–1.99 Å
O ×18 at 0.3473 0.8234 0.3437; neighbours 1 Mn at 1.92 Å, 1 Cu at 1.93 Å, 1 Ru at 1.99 Å, 1 Ca at 2.58 Å
O ×18 at 0.4469 0.3770 0.2465; neighbours 1 Cu at 1.92 Å, 2 Ru at 1.96 Å, 1 Ca at 2.60 Å
Volume 197.8 Å³ per formula unit, formation energy -26.91 eV per formula unit

Li2NiMn3O8
Space group R3m (No. 160), 42 atoms in the conventional cell
Cell: a = 5.699 Å, c = 14.317 Å
Li ×3 at 0.6667 0.3333 0.2157; neighbours 4 O at 1.90–2.07 Å
Li ×3 at 0.3333 0.6667 0.1673; neighbours 6 O at 2.03 Å
Mn ×9 at 0.1689 0.3379 0.3321; neighbours 6 O at 1.86–1.95 Å, 2 Mn at 2.81 Å
Ni ×3 at 0.0000 0.0000 0.1187; neighbours 4 O at 1.90–2.04 Å
O ×3 at 0.6667 0.3333 0.0709; neighbours 3 Mn at 1.92 Å, 1 Li at 2.07 Å
O ×9 at 0.4864 0.5136 0.2622; neighbours 2 Mn at 1.86 Å, 2 Li at 1.90–2.03 Å
O ×9 at 0.1800 0.3601 0.0722; neighbours 1 Ni at 1.90 Å, 2 Mn at 1.91 Å, 1 Li at 2.04 Å
O ×3 at 0.0000 0.0000 0.2614; neighbours 3 Mn at 1.95 Å, 1 Ni at 2.04 Å
Volume 134.2 Å³ per formula unit, formation energy -26.52 eV per formula unit

Mn2H8Sb2N4S5
Space group P-1 (No. 2), 42 atoms in the conventional cell
Cell: a = 8.801 Å, b = 8.801 Å, c = 8.919 Å, α = 85.99 °, β = 69.96 °, γ = 63.94 °
Mn ×2 at 0.1992 0.8781 0.0474; neighbours 2 N at 2.32 Å, 4 S at 2.55–2.65 Å
Mn ×2 at 0.1825 0.5471 0.4105; neighbours 2 N at 2.26–2.33 Å, 4 S at 2.57–2.64 Å
Sb ×2 at 0.7624 0.8228 0.3009; neighbours 3 S at 2.44–2.46 Å
Sb ×2 at 0.0062 0.3404 0.1527; neighbours 4 S at 2.46–2.79 Å
H ×2 at 0.5709 0.5926 0.9610; neighbours 1 N at 1.02 Å
H ×2 at 0.5581 0.7603 0.8748; neighbours 1 N at 1.02 Å
H ×2 at 0.2198 0.8346 0.5015; neighbours 1 N at 1.02 Å
H ×2 at 0.0678 0.8777 0.4188; neighbours 1 N at 1.02 Å
H ×2 at 0.5486 0.4641 0.2210; neighbours 1 N at 1.02 Å
H ×2 at 0.5313 0.3065 0.3078; neighbours 1 N at 1.02 Å
H ×2 at 0.2859 0.9730 0.2847; neighbours 1 N at 1.03 Å
H ×2 at 0.4337 0.7746 0.2377; neighbours 1 N at 1.02 Å
S ×2 at 0.6817 0.8921 0.0597; neighbours 2 Sb at 2.45–2.71 Å, 1 Mn at 2.65 Å
S ×2 at 0.6829 0.5848 0.3624; neighbours 2 Sb at 2.46–2.79 Å, 1 Mn at 2.64 Å
S ×2 at 0.0874 0.6584 0.1672; neighbours 1 Sb at 2.44 Å, 2 Mn at 2.55–2.57 Å
S ×2 at 0.8928 0.1244 0.2028; neighbours 1 Sb at 2.46 Å, 2 Mn at 2.57–2.63 Å
S ×2 at 0.1305 0.2811 0.3715; neighbours 1 Sb at 2.47 Å, 2 Mn at 2.60–2.64 Å
N ×2 at 0.4937 0.6840 0.9061; neighbours 2 H at 1.02 Å, 1 N at 1.46 Å, 1 Mn at 2.32 Å
N ×2 at 0.2004 0.8046 0.4030; neighbours 2 H at 1.02 Å, 1 N at 1.45 Å, 1 Mn at 2.33 Å
N ×2 at 0.4703 0.4012 0.2453; neighbours 2 H at 1.02 Å, 1 N at 1.46 Å, 1 Mn at 2.26 Å
N ×2 at 0.3009 0.8541 0.2599; neighbours 2 H at 1.02 Å, 1 N at 1.45 Å, 1 Mn at 2.32 Å
Volume 290.2 Å³ per formula unit, formation energy -7.12 eV per formula unit

Sb4O5F2
Space group Pnma (No. 62), 44 atoms in the conventional cell
Cell: a = 9.104 Å, b = 7.682 Å, c = 9.762 Å
Sb ×4 at 0.0122 0.7500 0.5543; neighbours 1 F at 1.98 Å, 2 O at 1.99 Å
Sb ×4 at 0.0464 0.2500 0.9812; neighbours 3 O at 2.01–2.03 Å
Sb ×8 at 0.2301 0.9744 0.1920; neighbours 3 O at 1.97–2.17 Å, 1 F at 2.23 Å
O ×8 at 0.0410 0.0673 0.1281; neighbours 2 Sb at 1.97–2.01 Å
O ×8 at 0.1545 0.5560 0.5334; neighbours 2 Sb at 1.97 Å
O ×4 at 0.1700 0.7500 0.0686; neighbours 3 Sb at 2.03–2.17 Å
F ×4 at 0.0030 0.2500 0.6479; neighbours 1 Sb at 1.98 Å
F ×4 at 0.2207 0.7500 0.7488; neighbours 2 Sb at 2.23 Å
Volume 170.7 Å³ per formula unit, formation energy -18.48 eV per formula unit

Cs2RhF6
Space group C2/m (No. 12), 18 atoms in the conventional cell
Cell: a = 10.718 Å, b = 6.106 Å, c = 4.911 Å, β = 90.17 °
Cs ×4 at 0.1690 0.5000 0.2961; neighbours 12 F at 3.08–3.21 Å
Rh ×2 at 0.0000 0.0000 0.0000; neighbours 6 F at 1.89–1.94 Å
F ×8 at 0.4284 0.7232 0.2174; neighbours 1 Rh at 1.89 Å, 4 Cs at 3.11–3.21 Å
F ×4 at 0.1527 0.0000 0.2115; neighbours 1 Rh at 1.94 Å, 4 Cs at 3.08–3.15 Å
Volume 160.7 Å³ per formula unit, formation energy -21.12 eV per formula unit


## TlNdW2O8 polymorphs (±7 meV/atom)

A) Pbcn, 194.2 Å³ per formula unit, relative energy 44 meV/atom
   Nd: 8 O at 2.37–2.61 Å
   Tl: 6 O at 2.75–3.01 Å
   W: 6 O at 1.74–2.84 Å
   O: 1 W at 1.74 Å, 2 Tl at 2.75–2.79 Å
   O: 1 W at 1.77 Å, 1 Nd at 2.41 Å
   O: 2 W at 1.85–2.84 Å, 2 Nd at 2.39–2.61 Å
   O: 2 W at 1.83–2.42 Å, 1 Nd at 2.37 Å, 1 Tl at 3.01 Å
B) C2/c, 164.3 Å³ per formula unit, relative energy 0 meV/atom
   Nd: 8 O at 2.35–2.69 Å
   Tl: 8 O at 2.81–3.00 Å
   W: 6 O at 1.78–2.29 Å
   O: 2 W at 1.79–2.29 Å, 2 Tl at 2.81–2.95 Å
   O: 1 W at 1.83 Å, 2 Nd at 2.41–2.69 Å
   O: 2 W at 1.95–2.11 Å, 1 Nd at 2.35 Å, 1 Tl at 3.00 Å
   O: 1 W at 1.78 Å, 1 Nd at 2.37 Å, 1 Tl at 2.98 Å


## Crystal structures (±1.2 kcal/mol per atom)

### TlSr2Ni2Nd2O9
Space group Imm2 (No. 44), 32 atoms in the conventional cell
Cell: a = 3.768 Å, b = 29.275 Å, c = 3.777 Å
Sr ×4 at 0.5000 0.5846 0.5114
Nd ×4 at 0.5000 0.7023 0.5095
Tl ×2 at 0.5000 0.0000 0.5771
Ni ×4 at 0.0000 0.6465 0.0090
O ×4 at 0.0000 0.5704 0.9914
O ×4 at 0.5000 0.6492 0.0101
O ×4 at 0.0000 0.6491 0.5089
O ×4 at 0.0000 0.7195 0.0090
O ×2 at 0.5000 0.5000 0.4343
Volume 208.4 Å³ per formula unit, formation energy -907 kcal/mol

### SrEuInWO6
Space group I-4m2 (No. 119), 20 atoms in the conventional cell
Cell: a = 5.763 Å, c = 7.989 Å
Sr ×2 at 0.5000 0.5000 0.5000
Eu ×2 at 0.0000 0.0000 0.5000
In ×2 at 0.5000 0.0000 0.2500
W ×2 at 0.5000 0.0000 0.7500
O ×4 at 0.0000 0.5000 0.0122
O ×8 at 0.2429 0.2571 0.2500
Volume 132.7 Å³ per formula unit, formation energy -595 kcal/mol

### MgHg2Bi4O12
Space group P1 (No. 1), 19 atoms in the conventional cell
Cell: a = 5.149 Å, b = 5.193 Å, c = 10.254 Å, α = 89.02 °, β = 89.98 °, γ = 86.76 °
Mg ×1 at 0.6050 0.8156 0.4940
Hg ×1 at 0.0393 0.0330 0.0019
Hg ×1 at 0.3398 0.3660 0.5041
Bi ×1 at 0.0204 0.9932 0.3174
Bi ×1 at 0.0089 0.0042 0.6879
Bi ×1 at 0.5348 0.5132 0.1660
Bi ×1 at 0.5293 0.5246 0.8404
O ×1 at 0.2178 0.7973 0.8387
O ×1 at 0.2302 0.8052 0.1733
O ×1 at 0.2310 0.8293 0.4765
O ×1 at 0.3538 0.3426 0.0082
O ×1 at 0.2959 0.3020 0.3073
O ×1 at 0.3230 0.3153 0.7014
O ×1 at 0.7334 0.6941 0.3201
O ×1 at 0.6985 0.7185 0.6774
O ×1 at 0.7104 0.6939 0.0047
O ×1 at 0.7965 0.1331 0.4724
O ×1 at 0.8073 0.1951 0.1733
O ×1 at 0.8121 0.2236 0.8351
Volume 273.7 Å³ per formula unit, formation energy -398 kcal/mol

### MgMo2Br4O4
Space group P-1 (No. 2), 11 atoms in the conventional cell
Cell: a = 3.877 Å, b = 7.287 Å, c = 8.279 Å, α = 82.35 °, β = 76.55 °, γ = 87.64 °
Mg ×1 at 0.0000 0.5000 0.5000
Mo ×2 at 0.3884 0.2506 0.0135
Br ×2 at 0.7740 0.7931 0.6685
Br ×2 at 0.4783 0.3035 0.6765
O ×2 at 0.0606 0.7535 0.9892
O ×1 at 0.5000 0.0000 0.0000
O ×1 at 0.5000 0.5000 0.0000
Volume 225.4 Å³ per formula unit, formation energy -382 kcal/mol

### Na5MoNO4
Space group Cmcm (No. 63), 44 atoms in the conventional cell
Cell: a = 9.775 Å, b = 5.750 Å, c = 10.659 Å
Na ×8 at 0.1918 0.5000 0.0000
Na ×8 at 0.6897 0.6406 0.7500
Na ×4 at 0.5000 0.5000 0.5000
Mo ×4 at 0.5000 0.7908 0.2500
N ×4 at 0.5000 0.0925 0.2500
O ×16 at 0.6377 0.3039 0.8726
Volume 149.8 Å³ per formula unit, formation energy -412 kcal/mol

### GdFe10V2N
Space group Immm (No. 71), 28 atoms in the conventional cell
Cell: a = 4.785 Å, b = 8.568 Å, c = 8.574 Å
Gd ×2 at 0.5000 0.5000 0.0000
V ×4 at 0.0000 0.6393 0.5000
Fe ×4 at 0.0000 0.5000 0.7757
Fe ×4 at 0.5000 0.2235 0.5000
Fe ×8 at 0.2500 0.7500 0.2500
Fe ×4 at 0.5000 0.5000 0.3603
N ×2 at 0.5000 0.0000 0.5000
Volume 175.7 Å³ per formula unit, formation energy -36 kcal/mol

### MgH20N4Br4O4
Space group P-1 (No. 2), 33 atoms in the conventional cell
Cell: a = 6.744 Å, b = 7.556 Å, c = 8.309 Å, α = 83.29 °, β = 70.24 °, γ = 65.89 °
Mg ×1 at 0.5000 0.0000 0.0000
H ×2 at 0.0519 0.0592 0.1257
H ×2 at 0.6911 0.4531 0.5620
H ×2 at 0.2027 0.8275 0.0879
H ×2 at 0.5512 0.6691 0.4840
H ×2 at 0.1799 0.9289 0.2597
H ×2 at 0.4028 0.5888 0.6710
H ×2 at 0.9362 0.7228 0.5866
H ×2 at 0.2382 0.5589 0.9355
H ×2 at 0.9616 0.7570 0.3971
H ×2 at 0.0547 0.6176 0.8484
Br ×2 at 0.6993 0.6450 0.8400
Br ×2 at 0.6673 0.8449 0.2633
N ×2 at 0.4677 0.4523 0.4498
N ×2 at 0.8015 0.0509 0.8674
O ×2 at 0.0451 0.7337 0.4778
O ×2 at 0.1836 0.6449 0.8490
Volume 363.6 Å³ per formula unit, formation energy -588 kcal/mol

### Li3MnVP3O12
Space group P1 (No. 1), 80 atoms in the conventional cell
Cell: a = 8.319 Å, b = 8.609 Å, c = 14.455 Å, α = 73.68 °, β = 75.32 °, γ = 62.00 °
Li: neighbours 4 to 6 O at 1.92–2.49 Å
Mn: neighbours 6 O at 1.86–2.33 Å
V: neighbours 6 O at 1.90–2.11 Å
P: neighbours 4 O at 1.50–1.57 Å
O: neighbours 1 P at 1.50–1.57 Å, 0 to 1 V at 1.90–2.11 Å, 0 to 2 Li at 1.92–2.49 Å, 0 to 1 Mn at 1.86–2.33 Å
Volume 217.0 Å³ per formula unit, formation energy -1176 kcal/mol


## TlNiO3 polymorphs (±7 meV/atom)

A) R3, 53.4 Å³ per formula unit, relative energy 16 meV/atom; a = 5.306 Å, c = 13.137 Å
   Tl (0.000, 0.000, 0.728): 9 O at 2.15–3.01 Å
   Tl (0.333, 0.667, 0.891): 9 O at 2.14–3.02 Å
   Ni (0.000, 0.000, 0.990): 6 O at 1.99–2.06 Å
   Ni (0.667, 0.333, 0.828): 6 O at 1.89 Å
   O (0.402, 0.003, 0.752): 2 Ni at 1.89–2.06 Å, 3 Tl at 2.15–3.02 Å
   O (0.719, 0.078, 0.916): 2 Ni at 1.90–1.99 Å, 3 Tl at 2.14–3.01 Å
B) P2_1/c, 52.6 Å³ per formula unit, relative energy 0 meV/atom; a = 5.220 Å, b = 5.337 Å, c = 9.177 Å, β = 124.7 °
   Tl (0.732, 0.951, 0.748): 9 O at 2.20–3.13 Å
   Ni (0.500, 0.000, 0.000): 6 O at 2.00–2.06 Å
   Ni (0.000, 0.500, 0.000): 6 O at 1.89–1.91 Å
   O (0.869, 0.547, 0.761): 2 Ni at 1.91–2.06 Å, 3 Tl at 2.20–3.13 Å
   O (0.655, 0.698, 0.944): 2 Ni at 1.89–2.00 Å, 3 Tl at 2.21–2.70 Å
   O (0.254, 0.787, 0.062): 2 Ni at 1.89–2.02 Å, 3 Tl at 2.20–2.75 Å
C) R3, 55.0 Å³ per formula unit, relative energy 243 meV/atom; a = 5.133 Å, c = 7.233 Å
   Tl (0.333, 0.667, 0.602): 9 O at 2.25–3.00 Å
   Ni (0.333, 0.667, 0.165): 6 O at 1.93–1.98 Å
   O (0.989, 0.420, 0.012): 2 Ni at 1.93–1.98 Å, 3 Tl at 2.25–3.00 Å


## Lowest-energy products of mixtures of solids, 0 K

2 Tl2O3 + 3 Pu -> 4 Tl + 3 PuO2   -553 ± 6 kcal/mol
Rb2S + MnS -> Rb2MnS2   -18 ± 3 kcal/mol


Tl2O3 + UO3: no products of lower energy found
CCl4 + 2 Ca -> C + 2 CaCl2   -349 ± 3 kcal/mol
EuO + BaO: no products of lower energy found
XeF6 + 2 Sc -> Xe + 2 ScF3   -710 ± 4 kcal/mol
3 HfI4 + 4 Tb -> 3 Hf + 4 TbI3   -198 ± 9 kcal/mol
3 CdS + 2 Al -> 3 Cd + Al2S3   -42 ± 6 kcal/mol


## Bond lengths by coordination number

bond       neighbours  average length, median (Å)  average length, middle 80% (Å)  crystals  example
Tl(III)–O  4           2.17                        2.15–2.17                       12        Na5TlO4
Tl(III)–O  6           2.26                        2.24–2.31                       21        TlPO4


## Coordination of Tl by O alone, 1413 crystal sites

neighbours  share
2           2%
3           13%
4           15%
5           11%
6           34%
7           10%
8           9%
9           2%
other       3%